# Crystal structures (calculated, machine-learned potential, ±1.2 kcal/mol per atom)

Lu3Co4Ge13
Space group Pm-3n (No. 223), 40 atoms in the conventional cell
Cell: a = 8.640 Å
Lu ×6 at 0.0000 0.5000 0.7500; neighbours 12 Ge at 3.04 Å, 4 Co at 3.05 Å, 2 Lu at 4.32 Å
Co ×8 at 0.7500 0.2500 0.7500; neighbours 6 Ge at 2.37 Å, 3 Lu at 3.05 Å
Ge ×2 at 0.5000 0.5000 0.5000
Ge ×24 at 0.8055 0.3477 0.5000; neighbours 2 Co at 2.37 Å, 1 Ge at 2.63 Å, 3 Lu at 3.04 Å
Volume 322.5 Å³ per formula unit, formation energy -183 kcal/mol
Same arrangement of atoms: Lu3Ir4Ge13, Dy3Os4Ge13, Nd3Os4Ge13, Er3Rh4Ge13

NaCoCAsO7
Space group P-1 (No. 2), 22 atoms in the conventional cell
Cell: a = 4.953 Å, b = 6.000 Å, c = 9.506 Å, α = 84.13 °, β = 88.93 °, γ = 88.60 °
Na ×2 at 0.7107 0.3847 0.2770; neighbours 7 O at 2.23–2.81 Å
Co ×2 at 0.2763 0.7336 0.1606; neighbours 6 O at 1.84–1.93 Å
As ×2 at 0.2090 0.2486 0.0586; neighbours 4 O at 1.67–1.71 Å
C ×2 at 0.1585 0.7406 0.3971; neighbours 3 O at 1.21–1.33 Å
O ×2 at 0.9061 0.2571 0.4799; neighbours 1 C at 1.21 Å, 1 Na at 2.23 Å
O ×2 at 0.4008 0.6957 0.3462; neighbours 1 C at 1.32 Å, 1 Co at 1.87 Å, 1 Na at 2.52 Å
O ×2 at 0.9954 0.7813 0.2877; neighbours 1 C at 1.33 Å, 1 Co at 1.86 Å, 1 Na at 2.81 Å
O ×2 at 0.2012 0.4330 0.1851; neighbours 1 As at 1.71 Å, 1 Co at 1.84 Å, 2 Na at 2.58–2.69 Å
O ×2 at 0.3614 0.0314 0.1546; neighbours 1 As at 1.68 Å, 1 Co at 1.84 Å
O ×2 at 0.6202 0.6574 0.0875; neighbours 1 As at 1.67 Å, 1 Co at 1.89 Å, 1 Na at 2.35 Å
O ×2 at 0.8809 0.2171 0.0241; neighbours 1 As at 1.68 Å, 1 Co at 1.93 Å, 1 Na at 2.81 Å
Volume 140.5 Å³ per formula unit, formation energy -352 kcal/mol

Li2CrCPO7
Space group P2_1/m (No. 11), 24 atoms in the conventional cell
Cell: a = 4.910 Å, b = 6.277 Å, c = 8.298 Å, β = 93.77 °
Li ×4 at 0.2740 0.9976 0.2234; neighbours 5 O at 1.96–2.24 Å
Cr ×2 at 0.2918 0.2500 0.6586; neighbours 6 O at 1.94–2.00 Å
P ×2 at 0.2227 0.7500 0.5819; neighbours 4 O at 1.52–1.54 Å
C ×2 at 0.2246 0.2500 0.9428; neighbours 3 O at 1.24–1.31 Å
O ×2 at 0.4629 0.2500 0.8829; neighbours 1 C at 1.30 Å, 1 Cr at 1.99 Å, 2 Li at 2.24 Å
O ×2 at 0.9764 0.7500 0.1695; neighbours 1 C at 1.31 Å, 1 Cr at 2.00 Å, 2 Li at 2.16 Å
O ×2 at 0.6639 0.2500 0.5866; neighbours 1 P at 1.54 Å, 1 Cr at 1.96 Å, 2 Li at 2.22 Å
O ×2 at 0.9089 0.7500 0.5564; neighbours 1 P at 1.54 Å, 1 Cr at 1.98 Å
O ×2 at 0.1894 0.2500 0.0899; neighbours 1 C at 1.24 Å, 2 Li at 1.96 Å
O ×4 at 0.6752 0.0565 0.3215; neighbours 1 P at 1.52 Å, 1 Cr at 1.94 Å, 1 Li at 2.11 Å
Volume 127.6 Å³ per formula unit, formation energy -634 kcal/mol